Crystal structures (computed, from a machine-learned potential, ±3 kJ/mol per atom)

### K9FeS7
Space group P2_1/c (No. 14), 68 atoms in the conventional cell
Cell: a = 10.574 Å, b = 7.824 Å, c = 23.549 Å, β = 102.77 °
K ×4 at 0.5110 0.5935 0.2736; neighbours 6 S at 3.09–3.56 Å
K ×4 at 0.6654 0.5348 0.0640; neighbours 6 S at 3.12–3.42 Å
K ×4 at 0.9559 0.7592 0.1653; neighbours 6 S at 3.10–3.44 Å
K ×4 at 0.7309 0.0537 0.0876; neighbours 5 S at 3.13–3.31 Å
K ×4 at 0.9215 0.5558 0.4202; neighbours 5 S at 3.07–3.32 Å
K ×4 at 0.6129 0.6407 0.4485; neighbours 4 S at 3.04–3.25 Å
K ×4 at 0.2370 0.9403 0.2816; neighbours 6 S at 3.06–3.51 Å
K ×4 at 0.7918 0.9358 0.2942; neighbours 6 S at 3.06–3.72 Å
K ×4 at 0.1463 0.5768 0.0464; neighbours 6 S at 3.17–3.83 Å
Fe ×4 at 0.5541 0.2006 0.3723; neighbours 4 S at 2.30 Å
S ×4 at 0.2789 0.8094 0.1646; neighbours 1 Fe at 2.30 Å, 7 K at 3.06–3.56 Å
S ×4 at 0.6442 0.8047 0.1757; neighbours 1 Fe at 2.30 Å, 7 K at 3.06–3.42 Å
S ×4 at 0.5422 0.9107 0.3538; neighbours 1 Fe at 2.31 Å, 7 K at 3.04–3.83 Å
S ×4 at 0.5872 0.2562 0.4703; neighbours 1 Fe at 2.30 Å, 6 K at 3.07–3.25 Å
S ×4 at 0.0286 0.6617 0.3025; neighbours 1 S at 2.14 Å, 8 K at 3.21–3.72 Å
S ×4 at 0.0640 0.8555 0.3685; neighbours 1 S at 2.14 Å, 7 K at 3.08–3.73 Å
S ×4 at 0.8762 0.7684 0.0305; neighbours 8 K at 3.07–3.23 Å
Volume 475.0 Å³ per formula unit, formation energy -1959 kJ/mol

---

### KFe2S3
Space group Cmcm (No. 63), 24 atoms in the conventional cell
Cell: a = 8.988 Å, b = 10.943 Å, c = 5.393 Å
K ×4 at 0.5000 0.8301 0.7500; neighbours 10 S at 3.37–3.68 Å
Fe ×8 at 0.8479 0.0000 0.0000; neighbours 4 S at 2.21–2.31 Å
S ×8 at 0.2852 0.8837 0.2500; neighbours 2 Fe at 2.21 Å, 4 K at 3.37–3.68 Å
S ×4 at 0.5000 0.6176 0.2500; neighbours 4 Fe at 2.31 Å, 2 K at 3.56 Å
Volume 132.6 Å³ per formula unit, formation energy -451 kJ/mol